Crystal structure (calculated, machine-learned potential, ±5 kJ/mol per atom)

EuFe2Si2
Space group I4/mmm (No. 139), 10 atoms in the conventional cell
Cell: a = 3.977 Å, c = 9.781 Å
Eu ×2 at 0.0000 0.0000 0.0000; neighbours 10 Si at 3.09–3.60 Å, 8 Fe at 3.15 Å, 4 Eu at 3.98 Å
Fe ×4 at 0.0000 0.5000 0.2500; neighbours 4 Si at 2.30 Å, 4 Fe at 2.81 Å, 4 Eu at 3.15 Å
Si ×4 at 0.0000 0.0000 0.3678; neighbours 4 Fe at 2.30 Å, 1 Si at 2.59 Å, 5 Eu at 3.09–3.60 Å
Volume 77.3 Å³ per formula unit, formation energy -205 kJ/mol
Same arrangement of atoms: EuNi2P2, SmPd2Ga2, SrPd2Si2, UCu2Ge2

---

Crystal structures (±0.05 eV/atom)

### EuGa2
Space group P6/mmm (No. 191), 3 atoms in the conventional cell
Cell: a = 4.312 Å, c = 4.495 Å
Eu ×1 at 0.0000 0.0000 0.0000; neighbours 12 Ga at 3.35 Å, 8 Eu at 4.31–4.50 Å
Ga ×2 at 0.6667 0.3333 0.5000; neighbours 3 Ga at 2.49 Å, 6 Eu at 3.35 Å
Volume 72.4 Å³ per formula unit, formation energy -0.575 eV/atom
Same arrangement of atoms: NdGa2, MnB2, CrB2, ZrB2

### EuGa
Space group P-1 (No. 2), 8 atoms in the conventional cell
Cell: a = 5.884 Å, b = 6.214 Å, c = 6.491 Å, α = 68.34 °, β = 78.44 °, γ = 84.65 °
Eu ×2 at 0.7678 0.8484 0.9306; neighbours 7 Ga at 3.16–3.53 Å, 9 Eu at 3.54–4.79 Å
Eu ×2 at 0.3292 0.7065 0.6457; neighbours 8 Ga at 3.19–3.68 Å, 8 Eu at 3.54–4.65 Å
Ga ×2 at 0.8692 0.7494 0.4359; neighbours 2 Ga at 2.61 Å, 7 Eu at 3.19–3.42 Å
Ga ×2 at 0.7848 0.3892 0.8104; neighbours 2 Ga at 2.61 Å, 8 Eu at 3.16–3.68 Å
Volume 54.0 Å³ per formula unit, formation energy -0.492 eV/atom

### Eu5Ga3
Space group C2/m (No. 12), 32 atoms in the conventional cell
Cell: a = 9.494 Å, b = 16.442 Å, c = 6.343 Å, β = 95.33 °
Eu ×4 at 0.5000 0.3558 0.5000; neighbours 6 Ga at 3.16–3.38 Å, 9 Eu at 3.24–4.74 Å
Eu ×4 at 0.5000 0.3170 0.0000; neighbours 6 Ga at 3.20–3.68 Å, 8 Eu at 3.24–4.37 Å
Eu ×8 at 0.6333 0.8715 0.7779; neighbours 5 Ga at 3.27–3.64 Å, 10 Eu at 3.68–4.27 Å
Eu ×4 at 0.2573 0.0000 0.7144; neighbours 5 Ga at 3.40–3.66 Å, 10 Eu at 3.58–4.37 Å
Ga ×4 at 0.9130 0.0000 0.8275; neighbours 1 Ga at 2.62 Å, 9 Eu at 3.28–3.66 Å
Ga ×8 at 0.3029 0.2047 0.6823; neighbours 1 Ga at 2.85 Å, 9 Eu at 3.16–3.68 Å
Volume 246.5 Å³ per formula unit, formation energy -0.331 eV/atom

### EuGa2Ge4
Space group Cmcm (No. 63), 28 atoms in the conventional cell
Cell: a = 4.129 Å, b = 11.089 Å, c = 13.356 Å
Eu ×4 at 0.0000 0.2119 0.2500; neighbours 6 Ga at 3.32–3.44 Å, 8 Ge at 3.36–3.61 Å, 2 Eu at 4.13 Å
Ga ×8 at 0.5000 0.4338 0.1574; neighbours 3 Ge at 2.47–2.51 Å, 1 Ga at 2.47 Å, 3 Eu at 3.32–3.44 Å
Ge ×8 at 0.5000 0.2451 0.0534; neighbours 3 Ge at 2.48–2.51 Å, 1 Ga at 2.51 Å, 2 Eu at 3.36 Å
Ge ×8 at 0.5000 0.0258 0.0907; neighbours 2 Ga at 2.47 Å, 2 Ge at 2.48 Å, 2 Eu at 3.61 Å
Volume 152.9 Å³ per formula unit, formation energy -0.281 eV/atom

### EuGa2Ge4
Space group Cmcm (No. 63), 28 atoms in the conventional cell
Cell: a = 4.156 Å, b = 11.138 Å, c = 13.230 Å
Eu ×4 at 0.5000 0.2157 0.7500; neighbours 10 Ge at 3.33–3.42 Å, 6 Ga at 3.66–3.99 Å, 2 Eu at 4.16 Å
Ga ×8 at 0.0000 0.0212 0.5920; neighbours 3 Ge at 2.45–2.50 Å, 1 Ga at 2.48 Å, 3 Eu at 3.66–3.99 Å
Ge ×8 at 0.0000 0.2407 0.5540; neighbours 1 Ga at 2.50 Å, 3 Ge at 2.52 Å, 2 Eu at 3.33 Å
Ge ×8 at 0.0000 0.4321 0.6562; neighbours 2 Ga at 2.45 Å, 2 Ge at 2.48–2.52 Å, 3 Eu at 3.39–3.42 Å
Volume 153.1 Å³ per formula unit, formation energy -0.262 eV/atom

### EuGa2Ge4
Space group Cmcm (No. 63), 28 atoms in the conventional cell
Cell: a = 4.162 Å, b = 11.377 Å, c = 12.844 Å
Eu ×4 at 0.0000 0.2017 0.7500; neighbours 10 Ge at 3.34–3.53 Å, 6 Ga at 3.36–3.87 Å, 2 Eu at 4.16 Å
Ga ×8 at 0.5000 0.2465 0.5482; neighbours 2 Ga at 2.42 Å, 2 Ge at 2.48–2.51 Å, 3 Eu at 3.36–3.87 Å
Ge ×8 at 0.5000 0.0317 0.5937; neighbours 3 Ge at 2.51 Å, 1 Ga at 2.51 Å, 2 Eu at 3.48 Å
Ge ×8 at 0.5000 0.4286 0.6547; neighbours 3 Ge at 2.45–2.51 Å, 1 Ga at 2.48 Å, 3 Eu at 3.34–3.53 Å
Volume 152.1 Å³ per formula unit, formation energy -0.261 eV/atom